Crystal structures (computed, ±0.05 eV/atom)

Cr3Fe
Space group Immm (No. 71), 8 atoms in the conventional cell
Cell: a = 2.895 Å, b = 4.063 Å, c = 8.047 Å
Cr ×2 at 0.0000 0.5000 0.0000; neighbours 10 Cr at 2.45–2.89 Å, 4 Fe at 2.49 Å
Cr ×4 at 0.0000 0.0000 0.7455; neighbours 10 Cr at 2.45–2.89 Å, 4 Fe at 2.51–2.83 Å
Fe ×2 at 0.5000 0.0000 0.0000; neighbours 12 Cr at 2.49–2.83 Å, 2 Fe at 2.89 Å
Volume 47.3 Å³ per formula unit, formation energy 0.136 eV/atom

---

RuP4
Space group P2_1/c (No. 14), 10 atoms in the conventional cell
Cell: a = 4.672 Å, b = 4.661 Å, c = 7.088 Å, β = 99.46 °
P ×4 at 0.7859 0.8084 0.7516; neighbours 2 P at 2.17 Å, 2 Ru at 2.36 Å
P ×4 at 0.6207 0.3499 0.4117; neighbours 3 P at 2.17–2.29 Å, 1 Ru at 2.41 Å
Ru ×2 at 0.0000 0.5000 0.0000; neighbours 6 P at 2.36–2.41 Å
Volume 76.1 Å³ per formula unit, formation energy -0.497 eV/atom

---

PmAg2Pb
Space group Fm-3m (No. 225), 16 atoms in the conventional cell
Cell: a = 7.071 Å
Pm ×4 at 0.5000 0.0000 0.5000; neighbours 8 Ag at 3.06 Å, 6 Pb at 3.54 Å
Ag ×8 at 0.7500 0.2500 0.2500; neighbours 4 Pb at 3.06 Å, 4 Pm at 3.06 Å, 6 Ag at 3.54 Å
Pb ×4 at 0.5000 0.0000 0.0000; neighbours 8 Ag at 3.06 Å, 6 Pm at 3.54 Å
Volume 88.4 Å³ per formula unit, formation energy -0.329 eV/atom

---

La3AlVS7
Space group P6_3 (No. 173), 24 atoms in the conventional cell
Cell: a = 10.169 Å, c = 5.966 Å
La ×6 at 0.3738 0.2348 0.7289; neighbours 8 S at 2.86–3.45 Å
Al ×2 at 0.6667 0.3333 0.1497; neighbours 4 S at 2.20–2.24 Å
V ×2 at 0.0000 0.0000 0.5134; neighbours 6 S at 2.53–2.55 Å
S ×2 at 0.6667 0.3333 0.5181; neighbours 1 Al at 2.20 Å, 3 La at 2.91 Å
S ×6 at 0.5185 0.1011 0.0055; neighbours 1 Al at 2.24 Å, 3 La at 2.86–3.00 Å
S ×6 at 0.2308 0.1443 0.2658; neighbours 2 V at 2.53–2.55 Å, 4 La at 2.91–3.45 Å
Volume 267.1 Å³ per formula unit, formation energy -2.071 eV/atom

---

FeH5PNO4F
Space group P1 (No. 1), 26 atoms in the conventional cell
Cell: a = 6.336 Å, b = 6.960 Å, c = 7.151 Å, α = 103.05 °, β = 114.72 °, γ = 90.07 °
Fe ×1 at 0.5391 0.3008 0.0449; neighbours 1 F at 1.90 Å, 4 O at 2.00–2.16 Å
Fe ×1 at 0.9897 0.5773 0.9317; neighbours 1 F at 1.88 Å, 5 O at 2.05–2.41 Å
P ×1 at 0.2515 0.3263 0.3022; neighbours 3 H at 1.39 Å, 1 O at 1.53 Å
P ×1 at 0.7289 0.7685 0.2085; neighbours 3 H at 1.38–1.40 Å, 1 O at 1.54 Å
H ×1 at 0.5217 0.7941 0.2323; neighbours 1 P at 1.40 Å
H ×1 at 0.2986 0.5586 0.7444; neighbours 1 O at 0.96 Å
H ×1 at 0.2411 0.7786 0.7904; neighbours 1 O at 0.98 Å
H ×1 at 0.2590 0.1251 0.2986; neighbours 1 P at 1.40 Å
H ×1 at 0.4417 0.4325 0.4826; neighbours 1 P at 1.39 Å
H ×1 at 0.0536 0.3787 0.3319; neighbours 1 P at 1.39 Å
H ×1 at 0.8512 0.1906 0.7599; neighbours 1 O at 0.99 Å
H ×1 at 0.7905 0.2827 0.5615; neighbours 1 O at 0.98 Å
H ×1 at 0.9106 0.8259 0.4110; neighbours 1 P at 1.39 Å
H ×1 at 0.7482 0.9007 0.0966; neighbours 1 P at 1.38 Å
N ×1 at 0.2577 0.0817 0.6739; neighbours 2 O at 1.26 Å
N ×1 at 0.7081 0.8684 0.6953; neighbours 2 O at 1.25–1.27 Å
O ×1 at 0.1865 0.6404 0.7697; neighbours 2 H at 0.96–0.98 Å, 1 Fe at 2.13 Å
O ×1 at 0.2430 0.3698 0.0995; neighbours 1 P at 1.53 Å, 2 Fe at 2.11–2.30 Å
O ×1 at 0.3387 0.2583 0.7081; neighbours 1 N at 1.26 Å, 1 Fe at 2.15 Å
O ×1 at 0.8674 0.9863 0.8488; neighbours 1 N at 1.25 Å
O ×1 at 0.8294 0.3148 0.7131; neighbours 2 H at 0.98 Å, 1 Fe at 2.05 Å
O ×1 at 0.7023 0.6921 0.7142; neighbours 1 N at 1.27 Å, 1 Fe at 2.14 Å
O ×1 at 0.7245 0.5536 0.0908; neighbours 1 P at 1.54 Å, 2 Fe at 2.00–2.41 Å
O ×1 at 0.3439 0.0204 0.8406; neighbours 1 N at 1.26 Å, 1 Fe at 2.16 Å
F ×1 at 0.1402 0.7655 0.1950; neighbours 1 Fe at 1.88 Å
F ×1 at 0.6929 0.2081 0.2946; neighbours 1 Fe at 1.90 Å
Volume 138.7 Å³ per formula unit, formation energy -0.862 eV/atom

---

LiFeH2PO5
Space group Pna2_1 (No. 33), 40 atoms in the conventional cell
Cell: a = 10.941 Å, b = 7.967 Å, c = 4.957 Å
Li ×4 at 0.3165 0.1771 0.2650; neighbours 4 O at 1.89–1.97 Å
Fe ×4 at 0.3831 0.3682 0.7574; neighbours 4 O at 1.94–2.02 Å
P ×4 at 0.3294 0.5846 0.2657; neighbours 4 O at 1.53 Å
H ×4 at 0.4915 0.9674 0.5829; neighbours 1 O at 0.97 Å
H ×4 at 0.4559 0.8259 0.7852; neighbours 1 O at 0.97 Å
O ×4 at 0.4841 0.0880 0.2495; neighbours 2 H at 0.97 Å, 1 Li at 1.97 Å
O ×4 at 0.4456 0.6833 0.2006; neighbours 1 P at 1.53 Å, 1 Fe at 1.94 Å
O ×4 at 0.3395 0.4057 0.1494; neighbours 1 P at 1.54 Å, 1 Li at 1.93 Å, 1 Fe at 2.02 Å
O ×4 at 0.3110 0.5698 0.5733; neighbours 1 P at 1.54 Å, 1 Li at 1.89 Å, 1 Fe at 2.01 Å
O ×4 at 0.2807 0.1750 0.6412; neighbours 1 P at 1.53 Å, 1 Li at 1.91 Å, 1 Fe at 1.99 Å
Volume 108.0 Å³ per formula unit, formation energy -1.970 eV/atom

---

Ba3Sn5
Space group Cmcm (No. 63), 32 atoms in the conventional cell
Cell: a = 10.927 Å, b = 8.921 Å, c = 11.070 Å
Ba ×8 at 0.2065 0.5000 0.0000; neighbours 10 Sn at 3.53–3.77 Å, 7 Ba at 4.44–4.76 Å
Ba ×4 at 0.0000 0.8527 0.2500; neighbours 9 Sn at 3.47–3.85 Å, 8 Ba at 4.44–4.76 Å
Sn ×8 at 0.0000 0.8052 0.9390; neighbours 3 Sn at 2.98–3.10 Å, 6 Ba at 3.47–3.71 Å
Sn ×8 at 0.8069 0.2132 0.2500; neighbours 3 Sn at 2.98–3.00 Å, 6 Ba at 3.53–3.85 Å
Sn ×4 at 0.0000 0.5480 0.7500; neighbours 4 Sn at 3.00–3.10 Å, 5 Ba at 3.57–3.60 Å
Volume 269.8 Å³ per formula unit, formation energy -0.738 eV/atom

---

HoBr3
Space group P6_3/mmc (No. 194), 8 atoms in the conventional cell
Cell: a = 9.604 Å, c = 3.726 Å
Ho ×2 at 0.3333 0.6667 0.7500; neighbours 6 Br at 2.80 Å
Br ×6 at 0.2079 0.4158 0.2500; neighbours 2 Ho at 2.80 Å
Volume 148.8 Å³ per formula unit, formation energy -2.037 eV/atom

Crystal structure (±0.03 eV per atom)

### TbTe2
Space group P4/nmm (No. 129), 6 atoms in the conventional cell, origin choice 2
Cell: a = 4.386 Å, c = 8.810 Å
Tb ×2 at 0.7500 0.7500 0.7278; neighbours 9 Te at 3.15–3.25 Å, 4 Tb at 4.39 Å
Te ×2 at 0.7500 0.2500 0.0000; neighbours 4 Te at 3.10 Å, 4 Tb at 3.25 Å
Te ×2 at 0.7500 0.7500 0.3698; neighbours 5 Tb at 3.15–3.22 Å
Volume 84.8 Å³ per formula unit, formation energy -4.17 eV per formula unit